## Relaxed crystal structures (calculated, machine-learned potential, ±3 kJ/mol per atom)

YMnGaO5
Space group Pbam (No. 55), 32 atoms in the conventional cell
Cell: a = 7.244 Å, b = 8.437 Å, c = 5.646 Å
Y ×4 at 0.3663 0.8309 0.5000; neighbours 8 O at 2.31–2.46 Å
Mn ×4 at 0.0000 0.0000 0.2485; neighbours 6 O at 1.87–1.90 Å, 1 Mn at 2.81 Å
Ga ×4 at 0.1082 0.6459 0.0000; neighbours 5 O at 1.86–1.95 Å
O ×4 at 0.3387 0.5569 0.5000; neighbours 2 Mn at 1.90 Å, 2 Y at 2.32–2.42 Å
O ×4 at 0.0000 0.5000 0.2285; neighbours 2 Ga at 1.95 Å, 2 Y at 2.31 Å
O ×8 at 0.1065 0.7950 0.2570; neighbours 1 Mn at 1.89 Å, 1 Ga at 1.92 Å, 2 Y at 2.35–2.46 Å
O ×4 at 0.3499 0.5711 0.0000; neighbours 1 Ga at 1.86 Å, 2 Mn at 1.87 Å
Volume 86.3 Å³ per formula unit, formation energy -2117 kJ/mol

BaIrO3
Space group Pm-3m (No. 221), 5 atoms in the conventional cell
Cell: a = 4.011 Å
Ba ×1 at 0.0000 0.0000 0.0000; neighbours 12 O at 2.84 Å
Ir ×1 at 0.5000 0.5000 0.5000; neighbours 6 O at 2.01 Å
O ×3 at 0.5000 0.5000 0.0000; neighbours 2 Ir at 2.01 Å, 4 Ba at 2.84 Å
Volume 64.5 Å³ per formula unit, formation energy -831 kJ/mol

LiRe5O15
Space group P-1 (No. 2), 84 atoms in the conventional cell
Cell: a = 6.412 Å, b = 10.463 Å, c = 16.119 Å, α = 108.82 °, β = 97.53 °, γ = 90.17 °
Li ×2 at 0.2031 0.2988 0.6017; neighbours 4 O at 2.15–2.24 Å
Li ×2 at 0.7010 0.2996 0.1017; neighbours 4 O at 2.19–2.27 Å
Re ×2 at 0.6988 0.2991 0.6001; neighbours 6 O at 1.86–1.90 Å
Re ×2 at 0.6981 0.7988 0.6005; neighbours 6 O at 1.87–1.91 Å
Re ×2 at 0.3997 0.0963 0.7004; neighbours 6 O at 1.86–1.91 Å
Re ×1 at 0.0000 0.5000 0.5000; neighbours 6 O at 1.87–1.90 Å
Re ×2 at 0.9038 0.1000 0.2003; neighbours 6 O at 1.86–1.92 Å
Re ×2 at 0.9020 0.6038 0.2002; neighbours 6 O at 1.86–1.92 Å
Re ×1 at 0.0000 0.0000 0.5000; neighbours 6 O at 1.86–1.90 Å
Re ×1 at 0.5000 0.0000 0.0000; neighbours 6 O at 1.86–1.90 Å
Re ×2 at 0.5999 0.4003 0.3008; neighbours 6 O at 1.85–1.92 Å
Re ×2 at 0.1997 0.3013 0.1000; neighbours 6 O at 1.86–1.90 Å
Re ×2 at 0.2006 0.8021 0.1010; neighbours 6 O at 1.86–1.91 Å
Re ×1 at 0.5000 0.5000 0.0000; neighbours 6 O at 1.88–1.89 Å
O ×2 at 0.4933 0.2136 0.6417; neighbours 2 Re at 1.90 Å, 1 Li at 2.18 Å
O ×2 at 0.1944 0.0211 0.6005; neighbours 2 Re at 1.86–1.89 Å
O ×2 at 0.0947 0.6154 0.4413; neighbours 2 Re at 1.90 Å, 1 Li at 2.24 Å
O ×2 at 0.9304 0.8441 0.6891; neighbours 2 Re at 1.86 Å
O ×2 at 0.7984 0.4213 0.4008; neighbours 2 Re at 1.87 Å
O ×2 at 0.8468 0.1397 0.5668; neighbours 2 Re at 1.88 Å
O ×2 at 0.8405 0.8676 0.5256; neighbours 2 Re at 1.90 Å, 1 Li at 2.20 Å
O ×2 at 0.7090 0.0157 0.2444; neighbours 2 Re at 1.86 Å
O ×2 at 0.8093 0.6298 0.5470; neighbours 2 Re at 1.87–1.89 Å
O ×2 at 0.5868 0.9666 0.6514; neighbours 2 Re at 1.86 Å
O ×2 at 0.5350 0.2476 0.4892; neighbours 2 Re at 1.86–1.88 Å
O ×2 at 0.4000 0.8259 0.2006; neighbours 2 Re at 1.86 Å
O ×2 at 0.5521 0.4581 0.6333; neighbours 2 Re at 1.87 Å
O ×2 at 0.5544 0.7237 0.6690; neighbours 2 Re at 1.85–1.87 Å
O ×2 at 0.3037 0.4159 0.0448; neighbours 2 Re at 1.87 Å
O ×2 at 0.1357 0.6483 0.2886; neighbours 2 Re at 1.87 Å
O ×2 at 0.9979 0.2233 0.0013; neighbours 2 Re at 1.87–1.89 Å
O ×2 at 0.0475 0.9417 0.1653; neighbours 2 Re at 1.86 Å
O ×2 at 0.0461 0.6758 0.1317; neighbours 2 Re at 1.86–1.87 Å
O ×2 at 0.9030 0.8119 0.8444; neighbours 2 Re at 1.86–1.89 Å
O ×2 at 0.0001 0.4291 0.1479; neighbours 2 Re at 1.90 Å, 1 Li at 2.24 Å
O ×2 at 0.7904 0.7707 0.2523; neighbours 2 Re at 1.87–1.89 Å
O ×2 at 0.7339 0.0472 0.0885; neighbours 2 Re at 1.87–1.89 Å
O ×2 at 0.5955 0.6197 0.8010; neighbours 2 Re at 1.88 Å
O ×2 at 0.7592 0.5356 0.2758; neighbours 2 Re at 1.92 Å, 1 Li at 2.15 Å
O ×2 at 0.7536 0.2640 0.2291; neighbours 2 Re at 1.89–1.92 Å, 1 Li at 2.19 Å
O ×2 at 0.6463 0.3381 0.9701; neighbours 2 Re at 1.89–1.91 Å, 1 Li at 2.27 Å
O ×2 at 0.6448 0.0722 0.9312; neighbours 2 Re at 1.86–1.88 Å
O ×2 at 0.6659 0.5543 0.1116; neighbours 2 Re at 1.88 Å
O ×2 at 0.6010 0.8260 0.9473; neighbours 2 Re at 1.90 Å, 1 Li at 2.24 Å
Volume 253.4 Å³ per formula unit, formation energy -3302 kJ/mol